Crystal structure (calculated, from a machine-learned potential, ±0.05 eV per atom)

### Rh4Pb5
Space group Fmmm (No. 69), 72 atoms in the conventional cell
Cell: a = 5.696 Å, b = 9.730 Å, c = 26.323 Å
Rh ×8 at 0.5000 0.0000 0.4149; neighbours 6 Pb at 2.68–2.85 Å, 4 Rh at 2.82 Å
Rh ×8 at 0.7500 0.2500 0.2500; neighbours 8 Pb at 2.75–2.97 Å, 2 Rh at 2.85 Å
Rh ×16 at 0.7500 0.2500 0.4181; neighbours 6 Pb at 2.72–2.82 Å, 4 Rh at 2.82–2.85 Å
Pb ×8 at 0.0000 0.6637 0.5000; neighbours 6 Rh at 2.72–2.75 Å, 3 Pb at 3.18–3.31 Å
Pb ×16 at 0.5000 0.6672 0.1662; neighbours 5 Rh at 2.68–2.76 Å, 7 Pb at 3.25–3.55 Å
Pb ×8 at 0.0000 0.0000 0.4118; neighbours 6 Rh at 2.82–2.85 Å, 1 Pb at 3.31 Å
Pb ×8 at 0.0000 0.0000 0.2860; neighbours 4 Rh at 2.97 Å, 11 Pb at 3.31–3.55 Å
Volume 182.4 Å³ per formula unit, formation energy -1.35 eV per formula unit

Polymorphs of Nd4Rh6Pb19 (±19 kJ/mol)

A) P1, 732.5 Å³ per formula unit, energy above the lowest 362.0 kJ/mol; a = 8.593 Å, b = 9.541 Å, c = 10.503 Å, α = 109.0 °, β = 106.7 °, γ = 102.5 °
   Nd: 9 to 11 Pb at 3.17–4.28 Å, 0 to 3 Rh at 2.75–3.86 Å, 1 to 3 Nd at 4.07–4.61 Å
   Rh: 6 to 7 Pb at 2.64–3.25 Å, 1 to 2 Nd at 2.75–3.86 Å, 0 to 2 Rh at 2.81–3.13 Å
   Pb: 0 to 4 Rh at 2.64–3.25 Å, 4 to 7 Pb at 3.08–3.62 Å, 1 to 4 Nd at 3.17–4.28 Å
B) I4_1/acd, 712.5 Å³ per formula unit, energy above the lowest 0.0 kJ/mol; a = 14.194 Å, c = 28.293 Å
   Nd: 3 Rh at 3.08–3.13 Å, 10 Pb at 3.23–3.42 Å, 1 Nd at 4.55 Å
   Rh: 6 Pb at 2.73–2.80 Å, 2 Nd at 3.08–3.13 Å
   Pb: 0 to 3 Nd at 3.23–3.42 Å, 4 to 12 Pb at 3.07–3.65 Å, 0 to 3 Rh at 2.73–2.80 Å

Polymorphs of YRh2Pb (±7 meV/atom)

a) Amm2, 76.4 Å³ per formula unit, energy above the lowest 105 meV/atom
   Y: 7 Rh at 2.75–2.92 Å, 6 Pb at 3.51–3.55 Å, 4 Y at 3.64–4.17 Å
   Rh: 2 Rh at 2.71 Å, 3 Pb at 2.72–2.94 Å, 4 Y at 2.82 Å
   Rh: 2 Rh at 2.71 Å, 3 Y at 2.75–2.92 Å, 4 Pb at 2.83 Å
   Pb: 7 Rh at 2.72–2.94 Å, 6 Y at 3.51–3.55 Å, 2 Pb at 3.64 Å
b) Fm-3m, 72.3 Å³ per formula unit, energy above the lowest 0 meV/atom
   Y: 8 Rh at 2.86 Å, 6 Pb at 3.31 Å, 12 Y at 4.68 Å
   Rh: 4 Pb at 2.86 Å, 4 Y at 2.86 Å, 6 Rh at 3.31 Å
   Pb: 8 Rh at 2.86 Å, 6 Y at 3.31 Å

Polymorphs of LaRhPdGe2

1) P4/nmm, 92.5 Å³ per formula unit, relative energy 0 meV/atom; a = 4.255 Å, c = 10.216 Å; origin choice 2
   La (0.250, 0.250, 0.253): 5 Pd at 3.24–3.86 Å, 9 Ge at 3.28–3.86 Å, 4 Rh at 3.35 Å, 4 La at 4.26 Å
   Ge (0.250, 0.750, 0.500): 4 Pd at 2.51 Å, 4 La at 3.30 Å
   Ge (0.250, 0.250, 0.875): 4 Rh at 2.48 Å, 1 Pd at 2.50 Å, 5 La at 3.28–3.86 Å
   Pd (0.250, 0.250, 0.631): 5 Ge at 2.50 Å, 5 La at 3.24–3.86 Å
   Rh (0.250, 0.750, 0.000): 4 Ge at 2.48 Å, 4 Rh at 3.01 Å, 4 La at 3.35 Å

2) P4/nmm, 93.0 Å³ per formula unit, relative energy 16 meV/atom; a = 4.345 Å, c = 9.850 Å; origin choice 2
   La (0.750, 0.750, 0.256): 9 Ge at 3.24–3.83 Å, 5 Rh at 3.30–3.60 Å, 4 Pd at 3.32 Å, 4 La at 4.34 Å
   Ge (0.750, 0.750, 0.867): 1 Rh at 2.42 Å, 4 Pd at 2.54 Å, 5 La at 3.30–3.83 Å
   Ge (0.250, 0.750, 0.500): 4 Rh at 2.48 Å, 4 La at 3.24 Å
   Pd (0.250, 0.750, 0.000): 4 Ge at 2.54 Å, 4 Pd at 3.07 Å, 4 La at 3.32 Å
   Rh (0.750, 0.750, 0.621): 5 Ge at 2.42–2.48 Å, 5 La at 3.30–3.60 Å